# Crystal structure (calculated, ±5 kJ/mol per atom)

YErNi2
Space group Pmc2_1 (No. 26), 8 atoms in the conventional cell
Cell: a = 4.140 Å, b = 5.433 Å, c = 6.986 Å
Y ×2 at 0.0000 0.8840 0.3204; neighbours 7 Ni at 2.87–2.91 Å, 6 Er at 3.55–3.57 Å, 4 Y at 3.71–4.14 Å
Er ×2 at 0.5000 0.6155 0.6809; neighbours 7 Ni at 2.84–2.96 Å, 6 Y at 3.55–3.57 Å, 4 Er at 3.71–4.14 Å
Ni ×2 at 0.5000 0.1271 0.5354; neighbours 2 Ni at 2.54 Å, 3 Er at 2.84–2.96 Å, 4 Y at 2.87 Å
Ni ×2 at 0.0000 0.3808 0.4634; neighbours 2 Ni at 2.54 Å, 4 Er at 2.86 Å, 3 Y at 2.88–2.91 Å
Volume 78.6 Å³ per formula unit, formation energy -167 kJ/mol